Relaxed crystal structures (computed, ±0.05 eV/atom)

FeN
Space group P6_3/mmc (No. 194), 4 atoms in the conventional cell
Cell: a = 2.749 Å, c = 5.002 Å
Fe ×2 at 0.0000 0.0000 0.5000; neighbours 6 N at 2.02 Å, 2 Fe at 2.50 Å
N ×2 at 0.3333 0.6667 0.7500; neighbours 6 Fe at 2.02 Å
Volume 16.4 Å³ per formula unit, formation energy 0.108 eV/atom
Same arrangement of atoms: CaTe

---

Fe4N
Space group Pm-3m (No. 221), 5 atoms in the conventional cell
Cell: a = 3.800 Å
Fe ×3 at 0.5000 0.0000 0.0000; neighbours 2 N at 1.90 Å, 12 Fe at 2.69 Å
Fe ×1 at 0.5000 0.5000 0.5000; neighbours 12 Fe at 2.69 Å
N ×1 at 0.0000 0.0000 0.0000; neighbours 6 Fe at 1.90 Å
Volume 54.9 Å³ per formula unit, formation energy -0.013 eV/atom
Same arrangement of atoms: Fe4P, Ni4O, Mn4N

---

Fe8N3
Space group C2 (No. 5), 66 atoms in the conventional cell
Cell: a = 8.658 Å, b = 16.173 Å, c = 4.673 Å, β = 90.04 °
Fe ×4 at 0.6255 0.5412 0.1740; neighbours 2 N at 1.88–1.90 Å, 5 Fe at 2.62–2.66 Å
Fe ×4 at 0.1261 0.7916 0.6658; neighbours 3 N at 1.88–1.94 Å, 3 Fe at 2.65 Å
Fe ×4 at 0.1260 0.9613 0.6619; neighbours 2 N at 1.89–1.91 Å, 5 Fe at 2.60–2.65 Å
Fe ×4 at 0.8748 0.7051 0.8357; neighbours 2 N at 1.89–1.93 Å, 5 Fe at 2.61–2.67 Å
Fe ×4 at 0.1237 0.5434 0.1630; neighbours 2 N at 1.91 Å, 5 Fe at 2.61–2.66 Å
Fe ×4 at 0.1264 0.8751 0.1655; neighbours 3 N at 1.89–1.94 Å, 2 Fe at 2.65 Å
Fe ×4 at 0.8761 0.6252 0.3258; neighbours 2 N at 1.90 Å, 6 Fe at 2.63–2.67 Å
Fe ×4 at 0.3763 0.9567 0.3352; neighbours 2 N at 1.91 Å, 6 Fe at 2.62–2.65 Å
Fe ×4 at 0.6229 0.7937 0.6597; neighbours 2 N at 1.91 Å, 7 Fe at 2.60–2.67 Å
Fe ×4 at 0.3758 0.8762 0.8242; neighbours 2 N at 1.88–1.91 Å, 5 Fe at 2.62–2.66 Å
Fe ×4 at 0.3764 0.7082 0.8322; neighbours 3 N at 1.88–1.93 Å, 6 Fe at 2.65–2.67 Å
Fe ×4 at 0.3766 0.6223 0.3395; neighbours 2 N at 1.91 Å, 6 Fe at 2.60–2.67 Å
N ×2 at 0.0000 0.8785 0.5000; neighbours 6 Fe at 1.89–1.94 Å
N ×4 at 0.7494 0.7081 0.4948; neighbours 6 Fe at 1.88–1.93 Å
N ×2 at 0.0000 0.7880 0.0000; neighbours 6 Fe at 1.89–1.94 Å
N ×4 at 0.2500 0.9586 0.0005; neighbours 6 Fe at 1.89–1.91 Å
N ×2 at 0.0000 0.5418 0.5000; neighbours 6 Fe at 1.90 Å
N ×2 at 0.5000 0.7951 0.0000; neighbours 6 Fe at 1.88–1.93 Å
N ×2 at 0.5000 0.6217 0.0000; neighbours 6 Fe at 1.88–1.93 Å
Volume 109.0 Å³ per formula unit, formation energy 0.006 eV/atom

---

Fe2N
Space group P2_12_12 (No. 18), 18 atoms in the conventional cell
Cell: a = 4.371 Å, b = 4.744 Å, c = 8.209 Å
Fe ×4 at 0.7499 0.6673 0.0838; neighbours 3 N at 1.87–1.92 Å
Fe ×4 at 0.7491 0.1690 0.5833; neighbours 3 N at 1.91–1.96 Å
Fe ×4 at 0.7486 0.1651 0.2509; neighbours 3 N at 1.88–1.97 Å
N ×2 at 0.5000 0.5000 0.2489; neighbours 6 Fe at 1.91–1.93 Å
N ×2 at 0.5000 0.0000 0.0746; neighbours 6 Fe at 1.87–1.97 Å
N ×2 at 0.5000 0.5000 0.5895; neighbours 6 Fe at 1.88–1.96 Å
Volume 28.4 Å³ per formula unit, formation energy 0.042 eV/atom

---

FeN
Space group P4_2/mmc (No. 131), 4 atoms in the conventional cell
Cell: a = 3.457 Å, c = 4.778 Å
Fe ×2 at 0.0000 0.0000 0.0000; neighbours 2 N at 1.73 Å, 2 Fe at 2.39 Å
N ×2 at 0.0000 0.5000 0.5000; neighbours 2 Fe at 1.73 Å
Volume 28.5 Å³ per formula unit, formation energy 1.146 eV/atom

---

FeN
Space group Fm-3m (No. 225), 8 atoms in the conventional cell
Cell: a = 4.162 Å
Fe ×4 at 0.5000 0.0000 0.0000; neighbours 6 N at 2.08 Å
N ×4 at 0.0000 0.0000 0.0000; neighbours 6 Fe at 2.08 Å
Volume 18.0 Å³ per formula unit, formation energy 0.180 eV/atom
Same arrangement of atoms: SrS, ErSe, ErS, CuI